## Relaxed crystal structures (computed, machine-learned potential, ±0.03 eV/atom)

### BaSrCeHfO6
Space group P222 (No. 16), 40 atoms in the conventional cell
Cell: a = 8.436 Å, b = 8.488 Å, c = 8.492 Å
Ba ×1 at 0.5000 0.0000 0.5000
Ba ×1 at 0.0000 0.5000 0.0000
Ba ×1 at 0.0000 0.0000 0.5000
Ba ×1 at 0.5000 0.0000 0.0000
Sr ×1 at 0.0000 0.0000 0.0000
Sr ×1 at 0.5000 0.5000 0.0000
Sr ×1 at 0.0000 0.5000 0.5000
Sr ×1 at 0.5000 0.5000 0.5000
Ce ×4 at 0.7510 0.2526 0.7502
Hf ×4 at 0.2488 0.7466 0.2499
O ×4 at 0.2835 0.9910 0.2391
O ×4 at 0.4915 0.7109 0.2882
O ×4 at 0.2129 0.7611 0.4923
O ×4 at 0.2037 0.5071 0.2697
O ×4 at 0.0085 0.7863 0.2059
O ×4 at 0.2907 0.7214 0.0086
Volume 152.0 Å³ per formula unit, formation energy −3.591 eV/atom

### Ba2DyGaTe5
Space group Cmc2_1 (No. 36), 36 atoms in the conventional cell
Cell: a = 4.445 Å, b = 19.995 Å, c = 14.029 Å
Ba ×4 at 0.0000 0.3726 0.8201
Ba ×4 at 0.0000 0.3792 0.1824
Dy ×4 at 0.0000 0.2954 0.5194
Ga ×4 at 0.0000 0.0593 0.9245
Te ×4 at 0.0000 0.1472 0.5025
Te ×4 at 0.0000 0.2040 0.1647
Te ×4 at 0.0000 0.1874 0.8649
Te ×4 at 0.5000 0.4982 0.7634
Te ×4 at 0.0000 0.4553 0.5334
Volume 311.7 Å³ per formula unit, formation energy −1.550 eV/atom

### RbNO3
Space group Pmmn (No. 59), 10 atoms in the conventional cell, origin choice 2
Cell: a = 5.271 Å, b = 5.716 Å, c = 4.844 Å
Rb ×2 at 0.7500 0.2500 0.0993
N ×2 at 0.2500 0.2500 0.5076
O ×4 at 0.2500 0.4394 0.3787
O ×2 at 0.7500 0.7500 0.2335
Volume 73.0 Å³ per formula unit, formation energy −1.055 eV/atom

### Ca4SnS6
Space group R-3c (No. 167), 66 atoms in the conventional cell
Cell: a = 11.184 Å, c = 13.474 Å
Ca ×6 at 0.6667 0.3333 0.5833
Ca ×18 at 0.7191 0.0524 0.4167
Sn ×6 at 0.6667 0.3333 0.3333
S ×36 at 0.5074 0.1313 0.4411
Volume 243.3 Å³ per formula unit, formation energy −1.806 eV/atom

* * *

## Relaxed crystal structure (±0.05 eV per atom)

### MgMnN2
Space group R-3m (No. 166), 12 atoms in the conventional cell
Cell: a = 2.928 Å, c = 14.673 Å
Mg ×3 at 0.6667 0.3333 0.3333; neighbours 6 N at 2.16 Å
Mn ×3 at 0.0000 0.0000 0.5000; neighbours 6 N at 2.02 Å
N ×6 at 0.6667 0.3333 0.5748; neighbours 3 Mn at 2.02 Å, 3 Mg at 2.16 Å
Volume 36.3 Å³ per formula unit, formation energy -2.69 eV per formula unit
Same arrangement of atoms: LiDyS2, AgInS2, SmEuSe2, NaErO2